# Relaxed crystal structures (computed, ±0.07 eV per atom)

Cr7C3
Space group P6_3mc (No. 186), 80 atoms in the conventional cell
Cell: a = 13.954 Å, c = 4.504 Å
Cr ×2 at 0.6667 0.3333 0.2699
Cr ×6 at 0.9383 0.8767 0.5585
Cr ×6 at 0.3339 0.1669 0.7599
Cr ×6 at 0.4551 0.2275 0.2504
Cr ×6 at 0.5448 0.2724 0.7514
Cr ×6 at 0.1233 0.5617 0.9459
Cr ×12 at 0.0440 0.7727 0.7561
Cr ×12 at 0.0615 0.6236 0.4470
C ×6 at 0.1884 0.0942 0.9687
C ×6 at 0.8113 0.4056 0.0335
C ×12 at 0.0945 0.6883 0.0344
Volume 94.9 Å³ per formula unit, formation energy -0.90 eV per formula unit

---

UNi10Si2
Space group Immm (No. 71), 26 atoms in the conventional cell
Cell: a = 4.757 Å, b = 7.862 Å, c = 8.235 Å
U ×2 at 0.0000 0.5000 0.5000
Si ×4 at 0.0000 0.0000 0.7513
Ni ×4 at 0.5000 0.0000 0.3553
Ni ×4 at 0.0000 0.1562 0.5000
Ni ×4 at 0.5000 0.6861 0.5000
Ni ×8 at 0.7500 0.7500 0.7500
Volume 154.0 Å³ per formula unit, formation energy -4.80 eV per formula unit